# Crystal structures (calculated, ±0.05 eV/atom)

ScP3O9
Space group Cc (No. 9), 156 atoms in the conventional cell
Cell: a = 13.511 Å, b = 19.478 Å, c = 9.672 Å, β = 127.14 °
Sc ×4 at 0.0072 0.4102 0.0143; neighbours 6 O at 2.06–2.10 Å
Sc ×4 at 0.5055 0.4226 0.5137; neighbours 6 O at 2.07–2.09 Å
Sc ×4 at 0.4872 0.2568 0.9756; neighbours 6 O at 2.07 Å
P ×4 at 0.3539 0.1997 0.1613; neighbours 4 O at 1.48–1.58 Å
P ×4 at 0.3605 0.4690 0.6809; neighbours 4 O at 1.48–1.59 Å
P ×4 at 0.1529 0.4718 0.8480; neighbours 4 O at 1.48–1.59 Å
P ×4 at 0.1423 0.1365 0.8325; neighbours 4 O at 1.48–1.59 Å
P ×4 at 0.3478 0.1372 0.6638; neighbours 4 O at 1.48–1.58 Å
P ×4 at 0.7602 0.1901 0.7718; neighbours 4 O at 1.48–1.59 Å
P ×4 at 0.1418 0.1951 0.3202; neighbours 4 O at 1.48–1.59 Å
P ×4 at 0.7700 0.4751 0.2905; neighbours 4 O at 1.48–1.58 Å
P ×4 at 0.7294 0.1411 0.2154; neighbours 4 O at 1.48–1.59 Å
O ×4 at 0.7479 0.4173 0.3846; neighbours 2 P at 1.58 Å
O ×4 at 0.1509 0.0065 0.1469; neighbours 1 P at 1.48 Å, 1 Sc at 2.09 Å
O ×4 at 0.8927 0.0002 0.8433; neighbours 1 P at 1.48 Å, 1 Sc at 2.07 Å
O ×4 at 0.1643 0.4013 0.7789; neighbours 2 P at 1.57 Å
O ×4 at 0.3365 0.2706 0.2219; neighbours 2 P at 1.57 Å
O ×4 at 0.0608 0.4617 0.8824; neighbours 1 P at 1.48 Å, 1 Sc at 2.07 Å
O ×4 at 0.4473 0.2111 0.1300; neighbours 1 P at 1.48 Å, 1 Sc at 2.07 Å
O ×4 at 0.8454 0.1371 0.8971; neighbours 1 P at 1.48 Å, 1 Sc at 2.09 Å
O ×4 at 0.1351 0.3108 0.5818; neighbours 1 P at 1.48 Å, 1 Sc at 2.07 Å
O ×4 at 0.0953 0.1691 0.6648; neighbours 1 P at 1.48 Å, 1 Sc at 2.08 Å
O ×4 at 0.3301 0.0636 0.7140; neighbours 2 P at 1.58 Å
O ×4 at 0.7202 0.3562 0.9772; neighbours 2 P at 1.58 Å
O ×4 at 0.5501 0.3958 0.3486; neighbours 1 P at 1.49 Å, 1 Sc at 2.09 Å
O ×4 at 0.2202 0.1912 0.9822; neighbours 2 P at 1.58 Å
O ×4 at 0.5354 0.2815 0.8151; neighbours 1 P at 1.48 Å, 1 Sc at 2.07 Å
O ×4 at 0.2559 0.4125 0.6173; neighbours 2 P at 1.59 Å
O ×4 at 0.7384 0.2445 0.8740; neighbours 2 P at 1.59 Å
O ×4 at 0.6311 0.0284 0.7304; neighbours 1 P at 1.48 Å, 1 Sc at 2.09 Å
O ×4 at 0.8571 0.3106 0.2825; neighbours 1 P at 1.48 Å, 1 Sc at 2.08 Å
O ×4 at 0.1391 0.3319 0.1106; neighbours 1 P at 1.49 Å, 1 Sc at 2.09 Å
O ×4 at 0.4654 0.4422 0.6864; neighbours 1 P at 1.48 Å, 1 Sc at 2.08 Å
O ×4 at 0.2872 0.4772 0.0277; neighbours 2 P at 1.58 Å
O ×4 at 0.4510 0.1343 0.6499; neighbours 1 P at 1.48 Å, 1 Sc at 2.06 Å
O ×4 at 0.3482 0.3308 0.8683; neighbours 1 P at 1.48 Å, 1 Sc at 2.08 Å
O ×4 at 0.1124 0.1611 0.1620; neighbours 1 P at 1.48 Å, 1 Sc at 2.07 Å
O ×4 at 0.3798 0.1451 0.2859; neighbours 1 P at 1.48 Å, 1 Sc at 2.10 Å
O ×4 at 0.8673 0.4800 0.9313; neighbours 1 P at 1.48 Å, 1 Sc at 2.06 Å
Volume 169.1 Å³ per formula unit, formation energy -2.823 eV/atom

YbCu4Al
Space group P-6m2 (No. 187), 6 atoms in the conventional cell
Cell: a = 5.159 Å, c = 4.034 Å
Yb ×1 at 0.0000 0.0000 0.0000; neighbours 3 Al at 2.98 Å, 15 Cu at 2.98–3.27 Å, 2 Yb at 4.03 Å
Al ×1 at 0.3333 0.6667 0.0000; neighbours 9 Cu at 2.51–2.98 Å, 3 Yb at 2.98 Å
Cu ×1 at 0.6667 0.3333 0.0000; neighbours 6 Cu at 2.50 Å, 3 Al at 2.98 Å, 3 Yb at 2.98 Å
Cu ×3 at 0.9980 0.4990 0.5000; neighbours 6 Cu at 2.50–2.60 Å, 2 Al at 2.51 Å, 4 Yb at 3.27 Å
Volume 93.0 Å³ per formula unit, formation energy -0.180 eV/atom

Eu2Al2O5
Space group P4/mmm (No. 123), 9 atoms in the conventional cell
Cell: a = 3.726 Å, c = 7.576 Å
Eu ×1 at 0.0000 0.0000 0.0000; neighbours 8 O at 2.52 Å
Eu ×1 at 0.0000 0.0000 0.5000; neighbours 12 O at 2.63–2.80 Å
Al ×2 at 0.5000 0.5000 0.7349; neighbours 5 O at 1.78–1.89 Å
O ×4 at 0.0000 0.5000 0.7752; neighbours 2 Al at 1.89 Å, 4 Eu at 2.52–2.80 Å
O ×1 at 0.5000 0.5000 0.5000; neighbours 2 Al at 1.78 Å, 4 Eu at 2.63 Å
Volume 105.2 Å³ per formula unit, formation energy -3.309 eV/atom

K4BaGe3O9
Space group C2 (No. 5), 68 atoms in the conventional cell
Cell: a = 8.329 Å, b = 12.285 Å, c = 11.316 Å, β = 90.63 °
K ×4 at 0.2272 0.0672 0.2501; neighbours 6 O at 2.70–2.90 Å
K ×2 at 0.5000 0.5539 0.0000; neighbours 8 O at 2.58–3.14 Å
K ×2 at 0.5000 0.0667 0.0000; neighbours 7 O at 2.68–3.29 Å
K ×2 at 0.5000 0.0872 0.5000; neighbours 7 O at 2.93–3.07 Å
K ×4 at 0.4462 0.8650 0.7458; neighbours 8 O at 2.73–3.36 Å
K ×2 at 0.5000 0.4975 0.5000; neighbours 6 O at 2.62–3.06 Å
Ba ×4 at 0.5078 0.3094 0.7730; neighbours 7 O at 2.49–3.24 Å
Ge ×4 at 0.7783 0.1111 0.2586; neighbours 4 O at 1.70–1.79 Å
Ge ×4 at 0.6979 0.7884 0.5234; neighbours 4 O at 1.72–1.80 Å
Ge ×4 at 0.3047 0.7975 0.0325; neighbours 4 O at 1.71–1.80 Å
O ×2 at 0.5000 0.8433 0.5000; neighbours 2 Ge at 1.80 Å, 3 K at 2.83–3.00 Å
O ×4 at 0.0986 0.0022 0.7612; neighbours 1 Ge at 1.70 Å, 1 Ba at 2.49 Å, 4 K at 2.83–3.36 Å
O ×4 at 0.8257 0.1602 0.4036; neighbours 2 Ge at 1.79 Å, 2 K at 2.69–3.07 Å
O ×2 at 0.5000 0.8489 0.0000; neighbours 2 Ge at 1.79 Å, 3 K at 2.68–2.91 Å
O ×4 at 0.2694 0.2176 0.0798; neighbours 1 Ge at 1.72 Å, 4 K at 2.70–3.24 Å, 1 Ba at 2.72 Å
O ×4 at 0.6559 0.7164 0.8381; neighbours 2 Ge at 1.79 Å, 2 K at 2.73–3.01 Å, 1 Ba at 3.24 Å
O ×4 at 0.8002 0.9093 0.9224; neighbours 1 Ge at 1.71 Å, 3 K at 2.58–3.29 Å, 1 Ba at 2.72 Å
O ×4 at 0.4268 0.0911 0.7527; neighbours 1 Ge at 1.73 Å, 1 Ba at 2.77 Å, 4 K at 2.78–2.93 Å
O ×4 at 0.2118 0.8822 0.3853; neighbours 1 Ge at 1.72 Å, 3 K at 2.62–3.23 Å, 1 Ba at 2.70 Å
O ×4 at 0.2824 0.2563 0.3898; neighbours 1 Ge at 1.72 Å, 1 Ba at 2.63 Å, 3 K at 2.78–3.02 Å
Volume 289.5 Å³ per formula unit, formation energy -2.224 eV/atom